Crystal structure (calculated, from a machine-learned potential, ±3 kJ/mol per atom)

### MgCo2O4
Space group C2/m (No. 12), 14 atoms in the conventional cell
Cell: a = 9.650 Å, b = 2.829 Å, c = 4.838 Å, β = 100.77 °
Mg ×2 at 0.5000 0.0000 0.0000; neighbours 6 O at 2.06–2.07 Å
Co ×4 at 0.7434 0.0000 0.7445; neighbours 6 O at 1.88–1.96 Å
O ×4 at 0.3622 0.5000 0.1078; neighbours 3 Co at 1.91–1.96 Å, 2 Mg at 2.07 Å
O ×4 at 0.3506 0.0000 0.6359; neighbours 3 Co at 1.88 Å, 1 Mg at 2.06 Å
Volume 64.9 Å³ per formula unit, formation energy -1221 kJ/mol